La5Pb3M in P6_3/mcm (No. 193): M = P, As and Sb (computed, ±5 kJ/mol per atom)

- La5Pb3P: a 9.544 Å, c 7.172 Å, M–La distance 2.90 Å, formation energy −906 kJ/mol
- La5Pb3As: a 9.579 Å, c 7.220 Å, M–La distance 2.96 Å, formation energy −889 kJ/mol
- La5Pb3Sb: a 9.802 Å, c 6.925 Å, M–La distance 3.12 Å, formation energy −793 kJ/mol